# Crystal structures (calculated, from a machine-learned potential, ±0.7 kcal/mol per atom)

### BaCaCuF7
Space group P2_1/c (No. 14), 40 atoms in the conventional cell
Cell: a = 5.440 Å, b = 10.796 Å, c = 9.342 Å, β = 92.02 °
Ba ×4 at 0.7332 0.3471 0.9806
Ca ×4 at 0.2763 0.4229 0.6380
Cu ×4 at 0.8091 0.6550 0.6974
F ×4 at 0.9125 0.3947 0.4050
F ×4 at 0.6443 0.9785 0.1092
F ×4 at 0.5309 0.7312 0.7738
F ×4 at 0.1000 0.4433 0.1470
F ×4 at 0.7299 0.7594 0.0282
F ×4 at 0.0036 0.7872 0.7716
F ×4 at 0.6117 0.9731 0.6430
Volume 137.1 Å³ per formula unit, formation energy -722 kcal/mol

### Ba4CaCu2Fe4F28
Space group C2 (No. 5), 78 atoms in the conventional cell
Cell: a = 13.694 Å, b = 5.387 Å, c = 14.611 Å, β = 91.53 °
Ba ×4 at 0.6986 0.4664 0.8794
Ba ×4 at 0.6923 0.5625 0.3615
Ca ×2 at 0.5000 0.0955 0.5000
Fe ×4 at 0.6133 0.4790 0.1204
Fe ×4 at 0.8776 0.0311 0.3791
Cu ×4 at 0.9927 0.4956 0.2488
F ×4 at 0.9904 0.9442 0.5950
F ×4 at 0.6351 0.2534 0.7032
F ×4 at 0.8832 0.2584 0.7909
F ×4 at 0.7634 0.9149 0.8134
F ×4 at 0.5617 0.0359 0.8571
F ×4 at 0.6730 0.6895 0.0355
F ×4 at 0.7558 0.5854 0.6488
F ×4 at 0.6428 0.2104 0.0463
F ×4 at 0.6214 0.8061 0.5386
F ×4 at 0.5454 0.9515 0.3606
F ×4 at 0.8430 0.8048 0.4760
F ×4 at 0.9123 0.2350 0.2707
F ×4 at 0.5169 0.5298 0.9030
F ×4 at 0.5668 0.2630 0.2328
Volume 538.8 Å³ per formula unit, formation energy -2680 kcal/mol

### Ba2CaCuFe2F14
Space group C2/c (No. 15), 80 atoms in the conventional cell
Cell: a = 13.686 Å, b = 5.336 Å, c = 14.725 Å, β = 91.47 °
Ba ×8 at 0.1902 0.9317 0.1221
Ca ×4 at 0.5000 0.9194 0.2500
Fe ×8 at 0.1206 0.9741 0.3763
Cu ×4 at 0.0000 0.5000 0.5000
F ×8 at 0.4908 0.4282 0.8448
F ×8 at 0.1357 0.7314 0.9543
F ×8 at 0.2462 0.4135 0.0942
F ×8 at 0.0518 0.5667 0.1161
F ×8 at 0.1596 0.1982 0.2776
F ×8 at 0.1236 0.7015 0.2920
F ×8 at 0.4158 0.7070 0.5163
Volume 268.8 Å³ per formula unit, formation energy -1503 kcal/mol

### Ba2CaCuMo2F14
Space group C2/c (No. 15), 80 atoms in the conventional cell
Cell: a = 13.913 Å, b = 5.393 Å, c = 15.086 Å, β = 90.39 °
Ba ×8 at 0.1855 0.0778 0.6231
Ca ×4 at 0.0000 0.5742 0.7500
Cu ×4 at 0.0000 0.5000 0.0000
Mo ×8 at 0.1221 0.0251 0.8760
F ×8 at 0.4869 0.5863 0.3424
F ×8 at 0.1410 0.2717 0.4585
F ×8 at 0.2397 0.6035 0.5973
F ×8 at 0.0431 0.4203 0.6152
F ×8 at 0.1631 0.7988 0.7746
F ×8 at 0.1219 0.3018 0.7834
F ×8 at 0.4153 0.2887 0.0105
Volume 283.0 Å³ per formula unit, formation energy -1461 kcal/mol

### Ba2CaCuNi2F14
Space group C2/c (No. 15), 80 atoms in the conventional cell
Cell: a = 13.518 Å, b = 5.285 Å, c = 14.597 Å, β = 93.66 °
Ba ×8 at 0.1903 0.0508 0.6226
Ca ×4 at 0.5000 0.0726 0.7500
Cu ×4 at 0.5000 0.0000 0.0000
Ni ×8 at 0.1221 0.0122 0.8774
F ×8 at 0.4962 0.5635 0.3437
F ×8 at 0.1318 0.2641 0.4517
F ×8 at 0.2513 0.5692 0.5889
F ×8 at 0.0594 0.4387 0.6180
F ×8 at 0.1600 0.7851 0.7750
F ×8 at 0.1239 0.2810 0.7997
F ×8 at 0.4150 0.2877 0.0148
Volume 260.2 Å³ per formula unit, formation energy -1365 kcal/mol

### Ba2CaCuTi2F14
Space group C2/c (No. 15), 80 atoms in the conventional cell
Cell: a = 13.652 Å, b = 5.416 Å, c = 14.882 Å, β = 91.92 °
Ba ×8 at 0.1892 0.9210 0.1254
Ca ×4 at 0.0000 0.4186 0.2500
Ti ×8 at 0.1216 0.9682 0.3775
Cu ×4 at 0.5000 0.0000 0.5000
F ×8 at 0.4921 0.4238 0.8456
F ×8 at 0.1410 0.7378 0.9580
F ×8 at 0.2449 0.3989 0.0979
F ×8 at 0.0485 0.5703 0.1172
F ×8 at 0.1595 0.1911 0.2760
F ×8 at 0.1242 0.6908 0.2902
F ×8 at 0.4163 0.7107 0.5121
Volume 275.0 Å³ per formula unit, formation energy -1687 kcal/mol

### Ba2Ca3Cu4HgO10
Space group P4/mmm (No. 123), 20 atoms in the conventional cell
Cell: a = 3.846 Å, c = 19.051 Å
Ba ×2 at 0.0000 0.0000 0.8465
Ca ×2 at 0.0000 0.0000 0.6658
Ca ×1 at 0.0000 0.0000 0.5000
Cu ×2 at 0.5000 0.5000 0.7455
Cu ×2 at 0.5000 0.5000 0.5828
Hg ×1 at 0.5000 0.5000 0.0000
O ×2 at 0.5000 0.5000 0.8969
O ×4 at 0.5000 0.0000 0.5827
O ×4 at 0.5000 0.0000 0.7472
Volume 281.9 Å³ per formula unit, formation energy -912 kcal/mol

### Ba2CaCuHg2O6
Space group P4/mmm (No. 123), 12 atoms in the conventional cell
Cell: a = 4.181 Å, c = 11.770 Å
Ba ×2 at 0.0000 0.0000 0.1962
Ca ×1 at 0.0000 0.0000 0.5000
Cu ×1 at 0.5000 0.5000 0.0000
Hg ×2 at 0.5000 0.5000 0.3604
O ×4 at 0.5000 0.0000 0.3715
O ×2 at 0.5000 0.5000 0.1527
Volume 205.7 Å³ per formula unit, formation energy -459 kcal/mol